# Relaxed crystal structure (computed, ±0.04 eV per atom)

Li2UBr6
Space group P-31c (No. 163), 54 atoms in the conventional cell
Cell: a = 6.828 Å, c = 37.693 Å
Br ×12 at 0.9999 0.6623 0.2908
Br ×12 at 0.0045 0.6708 0.6242
Br ×12 at 0.0041 0.6712 0.9575
Li ×2 at 0.3333 0.6667 0.7500
Li ×4 at 0.3333 0.6667 0.9167
Li ×2 at 0.3333 0.6667 0.2500
Li ×4 at 0.0000 0.0000 0.0834
U ×2 at 0.0000 0.0000 0.2500
U ×4 at 0.3333 0.6667 0.0833
Volume 253.6 Å³ per formula unit, formation energy -15.41 eV per formula unit